# Relaxed crystal structure (calculated, ±3 kJ/mol per atom)

### Na7Ga2Nb2Si5PO24
Space group P1 (No. 1), 123 atoms in the conventional cell
Cell: a = 8.863 Å, b = 8.871 Å, c = 21.592 Å, α = 89.59 °, β = 89.86 °, γ = 60.14 °
Na: neighbours 6 to 8 O at 2.27–3.04 Å
Nb: neighbours 6 O at 1.85–2.15 Å
Ga: neighbours 6 O at 1.87–2.21 Å
Si: neighbours 4 O at 1.57–1.68 Å
P: neighbours 4 O at 1.50–1.57 Å
O: neighbours 0 to 1 Si at 1.57–1.68 Å, 0 to 1 Ga at 1.87–2.21 Å, 0 to 3 Na at 2.27–3.04 Å, 0 to 1 Nb at 1.85–2.15 Å, 0 to 1 P at 1.50–1.57 Å
Volume 490.8 Å³ per formula unit, formation energy -10707 kJ/mol

---

# Relaxed crystal structures

NaGaNb3SiP5O24
Space group P1 (No. 1), 105 atoms in the conventional cell
Cell: a = 8.590 Å, b = 8.598 Å, c = 22.065 Å, α = 89.76 °, β = 89.88 °, γ = 60.08 °
Na: neighbours 6 O at 2.30–2.67 Å
Nb: neighbours 6 O at 1.86–2.06 Å
Ga: neighbours 6 O at 1.85–2.00 Å
Si: neighbours 4 O at 1.56–1.65 Å
P: neighbours 4 O at 1.49–1.57 Å
O: neighbours 0 to 1 P at 1.49–1.57 Å, 0 to 1 Nb at 1.86–2.06 Å, 0 to 1 Si at 1.56–1.65 Å, 0 to 1 Ga at 1.85–2.00 Å, 0 to 1 Na at 2.30–2.67 Å
Volume 470.8 Å³ per formula unit, formation energy -9043 kJ/mol

Na5Ga3NbSiP5O24
Space group P1 (No. 1), 117 atoms in the conventional cell
Cell: a = 8.636 Å, b = 8.641 Å, c = 21.486 Å, α = 89.91 °, β = 90.00 °, γ = 60.13 °
Na: neighbours 6 to 8 O at 2.23–3.04 Å
Nb: neighbours 6 O at 1.85–2.02 Å
Ga: neighbours 6 O at 1.84–2.16 Å
Si: neighbours 4 O at 1.57–1.68 Å
P: neighbours 4 O at 1.50–1.57 Å
O: neighbours 0 to 1 P at 1.50–1.57 Å, 0 to 1 Ga at 1.84–2.16 Å, 0 to 3 Na at 2.23–3.04 Å, 0 to 1 Si at 1.57–1.68 Å, 0 to 1 Nb at 1.85–2.02 Å
Volume 463.5 Å³ per formula unit, formation energy -9665 kJ/mol

Na3GaNbSi2PO12
Space group Cc (No. 9), 80 atoms in the conventional cell
Cell: a = 15.172 Å, b = 8.846 Å, c = 8.894 Å, β = 125.79 °
Na ×4 at 0.2580 0.2524 0.5009; neighbours 6 O at 2.35–2.56 Å
Na ×4 at 0.1810 0.9230 0.6158; neighbours 8 O at 2.31–2.83 Å
Na ×4 at 0.8217 0.9440 0.8865; neighbours 8 O at 2.33–2.99 Å
Nb ×4 at 0.6060 0.7564 0.6487; neighbours 6 O at 1.91–2.10 Å
Ga ×4 at 0.3961 0.2585 0.3525; neighbours 6 O at 1.84–2.14 Å
Si ×4 at 0.9966 0.0447 0.2486; neighbours 4 O at 1.59–1.67 Å
Si ×4 at 0.6456 0.1054 0.5371; neighbours 4 O at 1.57–1.66 Å
P ×4 at 0.8507 0.5969 0.9679; neighbours 4 O at 1.50–1.57 Å
O ×4 at 0.3338 0.1346 0.1144; neighbours 1 P at 1.51 Å, 1 Ga at 2.06 Å, 1 Na at 2.38 Å
O ×4 at 0.4154 0.4449 0.2669; neighbours 1 Si at 1.60 Å, 1 Ga at 1.91 Å, 2 Na at 2.43–2.80 Å
O ×4 at 0.5337 0.1789 0.4696; neighbours 1 Si at 1.57 Å, 1 Ga at 1.84 Å, 1 Na at 2.82 Å
O ×4 at 0.6641 0.8655 0.8733; neighbours 1 Si at 1.66 Å, 1 Nb at 1.91 Å, 1 Na at 2.43 Å
O ×4 at 0.5755 0.5718 0.7281; neighbours 1 Si at 1.67 Å, 1 Nb at 1.94 Å, 2 Na at 2.68–2.83 Å
O ×4 at 0.4608 0.8333 0.5234; neighbours 1 P at 1.57 Å, 1 Nb at 1.92 Å, 1 Na at 2.99 Å
O ×4 at 0.2419 0.3182 0.2299; neighbours 1 Si at 1.61 Å, 1 Ga at 1.99 Å, 3 Na at 2.31–2.42 Å
O ×4 at 0.4230 0.3506 0.5720; neighbours 1 Si at 1.59 Å, 1 Ga at 1.93 Å, 2 Na at 2.33–2.36 Å
O ×4 at 0.3419 0.0697 0.4284; neighbours 1 P at 1.50 Å, 1 Ga at 2.14 Å, 2 Na at 2.37–2.40 Å
O ×4 at 0.7668 0.6810 0.7824; neighbours 1 P at 1.56 Å, 1 Nb at 2.10 Å, 3 Na at 2.46–2.62 Å
O ×4 at 0.0840 0.1386 0.4385; neighbours 1 Si at 1.64 Å, 1 Nb at 1.99 Å, 2 Na at 2.36–2.56 Å
O ×4 at 0.6535 0.9210 0.5649; neighbours 1 Si at 1.64 Å, 1 Nb at 1.96 Å, 2 Na at 2.47–2.49 Å
Volume 242.1 Å³ per formula unit, formation energy -5177 kJ/mol

Na5GaNb3Si5PO24
Space group P1 (No. 1), 117 atoms in the conventional cell
Cell: a = 8.824 Å, b = 8.827 Å, c = 21.881 Å, α = 89.86 °, β = 89.84 °, γ = 60.15 °
Na: neighbours 6 to 8 O at 2.24–3.04 Å
Nb: neighbours 6 O at 1.86–2.10 Å
Ga: neighbours 6 O at 1.87–2.30 Å
Si: neighbours 4 O at 1.58–1.67 Å
P: neighbours 4 O at 1.51–1.56 Å
O: neighbours 0 to 1 Si at 1.58–1.67 Å, 0 to 1 Ga at 1.87–2.30 Å, 0 to 3 Na at 2.24–3.04 Å, 0 to 1 P at 1.51–1.56 Å, 0 to 1 Nb at 1.86–2.10 Å
Volume 492.8 Å³ per formula unit, formation energy -10494 kJ/mol

Na3GaNbSi2PO12
Space group Cc (No. 9), 240 atoms in the conventional cell
Cell: a = 15.236 Å, b = 26.377 Å, c = 8.920 Å, β = 125.37 °
Na ×4 at 0.7594 0.7495 0.0054; neighbours 6 O at 2.33–2.55 Å
Na ×4 at 0.2315 0.5853 0.0258; neighbours 7 O at 2.27–2.94 Å
Na ×4 at 0.2307 0.9209 0.0323; neighbours 6 O at 2.29–2.98 Å
Na ×4 at 0.9868 0.5399 0.7326; neighbours 8 O at 2.30–2.95 Å
Na ×4 at 0.9875 0.8757 0.7355; neighbours 8 O at 2.29–2.98 Å
Na ×4 at 0.4966 0.7064 0.7531; neighbours 8 O at 2.37–2.72 Å
Na ×4 at 0.8334 0.6447 0.2991; neighbours 7 O at 2.27–3.04 Å
Na ×4 at 0.8400 0.9781 0.3127; neighbours 8 O at 2.28–3.04 Å
Na ×4 at 0.6846 0.8080 0.2470; neighbours 7 O at 2.38–2.82 Å
Nb ×4 at 0.6053 0.7477 0.5650; neighbours 6 O at 1.88–2.11 Å
Nb ×4 at 0.1026 0.5820 0.5598; neighbours 6 O at 1.86–2.15 Å
Nb ×4 at 0.1043 0.9165 0.5557; neighbours 6 O at 1.86–2.12 Å
Ga ×4 at 0.3967 0.7474 0.9468; neighbours 6 O at 1.86–2.30 Å
Ga ×4 at 0.9001 0.5804 0.9436; neighbours 6 O at 1.87–2.20 Å
Ga ×4 at 0.8992 0.9090 0.9482; neighbours 5 O at 1.82–1.97 Å
Si ×4 at 0.8531 0.8003 0.7486; neighbours 4 O at 1.60–1.64 Å
Si ×4 at 0.3575 0.6338 0.7558; neighbours 4 O at 1.58–1.64 Å
Si ×4 at 0.3592 0.9671 0.7462; neighbours 4 O at 1.58–1.67 Å
Si ×4 at 0.1431 0.7979 0.7383; neighbours 4 O at 1.60–1.65 Å
Si ×4 at 0.6447 0.6297 0.7360; neighbours 4 O at 1.57–1.68 Å
Si ×4 at 0.6454 0.9620 0.7368; neighbours 4 O at 1.59–1.68 Å
P ×4 at 0.5016 0.8213 0.7460; neighbours 4 O at 1.49–1.57 Å
P ×4 at 0.9930 0.6545 0.7425; neighbours 4 O at 1.51–1.58 Å
P ×4 at 0.9992 0.9903 0.7257; neighbours 4 O at 1.51–1.56 Å
O ×4 at 0.6480 0.6925 0.7386; neighbours 1 Si at 1.66 Å, 1 Nb at 1.94 Å, 2 Na at 2.41–2.48 Å
O ×4 at 0.1455 0.5255 0.7340; neighbours 1 Si at 1.67 Å, 1 Nb at 1.97 Å, 3 Na at 2.44–2.65 Å
O ×4 at 0.1485 0.8600 0.7350; neighbours 1 Si at 1.64 Å, 1 Nb at 2.00 Å, 3 Na at 2.49–2.71 Å
O ×4 at 0.3461 0.6940 0.7639; neighbours 1 Si at 1.60 Å, 1 Ga at 1.95 Å, 3 Na at 2.37–2.40 Å
O ×4 at 0.8500 0.5261 0.7664; neighbours 1 Si at 1.58 Å, 1 Ga at 1.93 Å, 2 Na at 2.29–2.30 Å
O ×4 at 0.8472 0.8610 0.7576; neighbours 1 Si at 1.61 Å, 1 Ga at 1.89 Å, 2 Na at 2.27–2.29 Å
O ×4 at 0.9372 0.6869 0.5697; neighbours 1 P at 1.52 Å, 1 Ga at 1.95 Å, 1 Na at 2.27 Å
O ×4 at 0.4581 0.5255 0.5650; neighbours 1 P at 1.51 Å, 1 Ga at 1.95 Å, 1 Na at 2.28 Å
O ×4 at 0.4519 0.8579 0.5899; neighbours 1 P at 1.49 Å, 1 Ga at 1.95 Å
O ×4 at 0.0568 0.6887 0.9134; neighbours 1 P at 1.54 Å, 1 Nb at 2.01 Å
O ×4 at 0.5550 0.5220 0.9059; neighbours 1 P at 1.56 Å, 1 Nb at 1.95 Å, 1 Na at 2.88 Å
O ×4 at 0.5680 0.8509 0.9336; neighbours 1 P at 1.57 Å, 1 Nb at 2.00 Å, 2 Na at 2.55–3.04 Å
O ×4 at 0.7483 0.7743 0.7240; neighbours 1 Si at 1.63 Å, 1 Nb at 1.92 Å, 1 Na at 2.50 Å
O ×4 at 0.2516 0.6062 0.7254; neighbours 1 Si at 1.64 Å, 1 Nb at 1.96 Å, 3 Na at 2.48–2.92 Å
O ×4 at 0.2521 0.9364 0.6981; neighbours 1 Si at 1.64 Å, 1 Nb at 1.91 Å, 1 Na at 2.37 Å
O ×4 at 0.2508 0.7757 0.7723; neighbours 1 Si at 1.60 Å, 1 Ga at 1.98 Å, 3 Na at 2.38–2.55 Å
O ×4 at 0.7560 0.6066 0.7986; neighbours 1 Si at 1.57 Å, 1 Ga at 1.92 Å, 1 Na at 2.29 Å
O ×4 at 0.7616 0.9455 0.7958; neighbours 1 Si at 1.59 Å, 1 Ga at 1.97 Å, 2 Na at 2.30–2.32 Å
O ×4 at 0.8578 0.7899 0.5768; neighbours 1 Si at 1.60 Å, 1 Ga at 1.86 Å, 2 Na at 2.62–2.79 Å
O ×4 at 0.3764 0.6240 0.6020; neighbours 1 Si at 1.58 Å, 1 Ga at 1.82 Å, 1 Na at 2.65 Å
O ×4 at 0.3901 0.9593 0.6065; neighbours 1 Si at 1.58 Å, 1 Ga at 1.87 Å, 1 Na at 2.46 Å
O ×4 at 0.1304 0.7856 0.9066; neighbours 1 Si at 1.65 Å, 1 Nb at 1.88 Å, 1 Na at 2.98 Å
O ×4 at 0.6167 0.6204 0.8910; neighbours 1 Si at 1.68 Å, 1 Nb at 1.86 Å, 1 Na at 2.72 Å
O ×4 at 0.6268 0.9504 0.9019; neighbours 1 Si at 1.68 Å, 1 Nb at 1.86 Å, 1 Na at 2.95 Å
O ×4 at 0.9573 0.7761 0.9389; neighbours 1 Si at 1.64 Å, 1 Nb at 1.95 Å, 1 Na at 2.55 Å
O ×4 at 0.4553 0.6064 0.9465; neighbours 1 Si at 1.64 Å, 1 Nb at 1.98 Å, 2 Na at 2.38–2.66 Å
O ×4 at 0.4541 0.9371 0.9394; neighbours 1 Si at 1.67 Å, 1 Nb at 1.93 Å, 2 Na at 2.44–2.63 Å
O ×4 at 0.0421 0.7732 0.5544; neighbours 1 Si at 1.60 Å, 1 Ga at 1.91 Å, 2 Na at 2.42–2.82 Å
O ×4 at 0.5451 0.6104 0.5388; neighbours 1 Si at 1.60 Å, 1 Ga at 1.94 Å, 2 Na at 2.34–2.98 Å
O ×4 at 0.5496 0.9405 0.5434; neighbours 1 Si at 1.59 Å, 1 Ga at 1.98 Å, 2 Na at 2.41–2.94 Å
O ×4 at 0.5821 0.7849 0.7495; neighbours 1 P at 1.54 Å, 1 Nb at 2.11 Å, 2 Na at 2.45–2.50 Å
O ×4 at 0.0820 0.6225 0.7470; neighbours 1 P at 1.58 Å, 1 Nb at 2.15 Å, 3 Na at 2.40–2.58 Å
O ×4 at 0.0862 0.9548 0.7452; neighbours 1 P at 1.55 Å, 1 Nb at 2.12 Å, 2 Na at 2.38–2.54 Å
O ×4 at 0.4165 0.7898 0.7432; neighbours 1 P at 1.53 Å, 1 Ga at 2.30 Å, 3 Na at 2.33–2.49 Å
O ×4 at 0.9146 0.6191 0.7401; neighbours 1 P at 1.51 Å, 1 Ga at 2.20 Å, 2 Na at 2.38–2.53 Å
O ×4 at 0.9083 0.9595 0.7027; neighbours 1 P at 1.51 Å, 4 Na at 2.44–3.04 Å
Volume 243.6 Å³ per formula unit, formation energy -5186 kJ/mol

Na5Ga2Nb2Si3P3O24
Space group P1 (No. 1), 117 atoms in the conventional cell
Cell: a = 8.741 Å, b = 8.746 Å, c = 21.731 Å, α = 89.58 °, β = 89.59 °, γ = 60.20 °
Na: neighbours 6 to 8 O at 2.26–3.04 Å
Nb: neighbours 6 O at 1.85–2.11 Å
Ga: neighbours 6 O at 1.83–2.21 Å
Si: neighbours 4 O at 1.56–1.68 Å
P: neighbours 4 O at 1.49–1.58 Å
O: neighbours 0 to 1 P at 1.49–1.58 Å, 0 to 1 Ga at 1.83–2.21 Å, 0 to 3 Na at 2.26–3.04 Å, 0 to 1 Si at 1.56–1.68 Å, 0 to 1 Nb at 1.85–2.11 Å
Volume 480.4 Å³ per formula unit, formation energy -10014 kJ/mol